## Crystal structure (calculated, ±0.03 eV/atom)

KNa2YSi6O15
Space group Imma (No. 74), 100 atoms in the conventional cell
Cell: a = 8.524 Å, b = 14.949 Å, c = 10.557 Å
K ×4 at 0.5000 0.7500 0.1818; neighbours 10 O at 2.76–3.14 Å
Na ×8 at 0.7500 0.4920 0.2500; neighbours 6 O at 2.30–2.53 Å
Y ×4 at 0.5000 0.5000 0.0000; neighbours 6 O at 2.22–2.26 Å
Si ×16 at 0.1728 0.6460 0.0316; neighbours 4 O at 1.57–1.65 Å
Si ×8 at 0.5000 0.6503 0.7158; neighbours 4 O at 1.57–1.64 Å
O ×16 at 0.3095 0.0860 0.9153; neighbours 1 Si at 1.57 Å, 1 Y at 2.26 Å, 1 Na at 2.30 Å, 1 K at 3.11 Å
O ×16 at 0.1528 0.6399 0.8781; neighbours 2 Si at 1.63 Å, 1 Na at 2.53 Å
O ×8 at 0.5000 0.4277 0.1838; neighbours 1 Si at 1.57 Å, 1 Y at 2.22 Å, 2 Na at 2.44 Å
O ×8 at 0.2063 0.7500 0.0717; neighbours 2 Si at 1.64 Å, 2 K at 2.76–3.14 Å
O ×8 at 0.0000 0.3786 0.9077; neighbours 2 Si at 1.65 Å, 1 K at 3.06 Å
O ×4 at 0.5000 0.7500 0.7760; neighbours 2 Si at 1.62 Å
Volume 336.3 Å³ per formula unit, formation energy -3.152 eV/atom